## Relaxed crystal structure (computed, from a machine-learned potential, ±0.03 eV/atom)

### Li9Co3P8O29
Space group Cc (No. 9), 196 atoms in the conventional cell
Cell: a = 16.532 Å, b = 9.654 Å, c = 13.478 Å, β = 91.47 °
Li ×4; neighbours 4 O at 1.90–2.03 Å
Li ×4; neighbours 4 O at 1.89–2.10 Å
Li ×4; neighbours 4 O at 1.84–2.08 Å
Li ×4; neighbours 4 O at 2.06–2.17 Å
Li ×4; neighbours 4 O at 1.91–2.02 Å
Li ×4; neighbours 4 O at 1.89–2.00 Å
Li ×4; neighbours 5 O at 1.96–2.30 Å
Li ×4; neighbours 4 O at 1.86–2.09 Å
Li ×4; neighbours 4 O at 1.91–2.07 Å
Co ×4; neighbours 6 O at 1.91–2.04 Å
Co ×4; neighbours 6 O at 1.89–1.94 Å
Co ×4; neighbours 6 O at 1.90–2.05 Å
P ×4; neighbours 4 O at 1.51–1.59 Å
P ×4; neighbours 4 O at 1.50–1.58 Å
P ×4; neighbours 4 O at 1.50–1.56 Å
P ×4; neighbours 4 O at 1.51–1.58 Å
P ×4; neighbours 4 O at 1.49–1.59 Å
P ×4; neighbours 4 O at 1.51–1.58 Å
P ×4; neighbours 4 O at 1.50–1.55 Å
P ×4; neighbours 4 O at 1.51–1.59 Å
O ×4; neighbours 2 P at 1.58 Å
O ×4; neighbours 1 P at 1.51 Å, 3 Li at 1.96–2.10 Å
O ×4; neighbours 1 P at 1.51 Å, 1 Li at 1.97 Å, 1 Co at 2.04 Å
O ×4; neighbours 1 P at 1.52 Å, 1 Co at 2.02 Å, 1 Li at 2.07 Å
O ×4; neighbours 1 P at 1.56 Å, 1 Co at 1.93 Å, 1 Li at 2.02 Å
O ×4; neighbours 1 P at 1.52 Å, 1 Co at 1.97 Å, 1 Li at 2.08 Å
O ×4; neighbours 1 P at 1.51 Å, 3 Li at 1.98–2.15 Å
O ×4; neighbours 2 P at 1.58 Å
O ×4; neighbours 1 P at 1.52 Å, 1 Li at 1.91 Å, 1 Co at 2.04 Å
O ×4; neighbours 1 P at 1.54 Å, 1 Co at 1.90 Å, 1 Li at 2.10 Å
O ×4; neighbours 1 P at 1.50 Å, 1 Li at 1.84 Å
O ×4; neighbours 1 P at 1.54 Å, 1 Co at 1.94 Å, 1 Li at 1.96 Å
O ×4; neighbours 1 P at 1.52 Å, 1 Co at 1.89 Å, 1 Li at 1.89 Å
O ×4; neighbours 2 P at 1.58 Å
O ×4; neighbours 1 P at 1.49 Å, 2 Li at 1.89–1.92 Å
O ×4; neighbours 1 P at 1.51 Å, 3 Li at 1.96–2.08 Å
O ×4; neighbours 1 P at 1.52 Å, 1 Co at 1.89 Å, 1 Li at 2.08 Å
O ×4; neighbours 1 P at 1.52 Å, 1 Co at 1.89 Å, 1 Li at 1.91 Å
O ×4; neighbours 1 P at 1.51 Å, 3 Li at 1.96–2.17 Å
O ×4; neighbours 1 P at 1.52 Å, 1 Li at 1.90 Å, 1 Co at 2.03 Å
O ×4; neighbours 1 P at 1.53 Å, 1 Co at 1.89 Å, 1 Li at 2.08 Å
O ×4; neighbours 1 P at 1.54 Å, 1 Co at 1.94 Å, 1 Li at 2.00 Å
O ×4; neighbours 1 P at 1.54 Å, 1 Co at 1.91 Å, 1 Li at 2.08 Å
O ×4; neighbours 1 P at 1.52 Å, 1 Co at 1.99 Å, 1 Li at 2.09 Å
O ×4; neighbours 1 P at 1.50 Å, 2 Li at 1.86–2.30 Å
O ×4; neighbours 1 P at 1.52 Å, 1 Co at 2.01 Å, 1 Li at 2.09 Å
O ×4; neighbours 1 P at 1.55 Å, 1 Co at 1.93 Å, 1 Li at 2.04 Å
O ×4; neighbours 1 P at 1.51 Å, 1 Li at 1.92 Å, 1 Co at 2.05 Å
O ×4; neighbours 1 P at 1.50 Å, 2 Li at 1.91–1.99 Å
Volume 537.6 Å³ per formula unit, formation energy -2.390 eV/atom